# Relaxed crystal structures (computed, from a machine-learned potential, ±3 kJ/mol per atom)

### CeSe2
Space group C2/m (No. 12), 24 atoms in the conventional cell
Cell: a = 14.437 Å, b = 5.812 Å, c = 9.268 Å, β = 128.31 °
Ce ×4 at 0.4076 0.5000 0.7083
Ce ×4 at 0.6402 0.0000 0.7757
Se ×4 at 0.0968 0.0000 0.6439
Se ×4 at 0.1297 0.5000 0.4374
Se ×8 at 0.6340 0.7497 0.0479
Volume 76.3 Å³ per formula unit, formation energy -550 kJ/mol

### BaCaI4
Space group Pnma (No. 62), 24 atoms in the conventional cell
Cell: a = 9.741 Å, b = 10.868 Å, c = 10.828 Å
Ba ×4 at 0.7466 0.2500 0.7501
Ca ×4 at 0.5026 0.2500 0.2543
I ×8 at 0.5032 0.9648 0.2597
I ×4 at 0.7429 0.7500 0.9356
I ×4 at 0.7479 0.2500 0.0646
Volume 286.6 Å³ per formula unit, formation energy -1097 kJ/mol

---

# Relaxed crystal structure (±0.05 eV/atom)

### Cr12BP3
Space group P1 (No. 1), 16 atoms in the conventional cell
Cell: a = 4.484 Å, b = 6.717 Å, c = 6.787 Å, α = 85.24 °, β = 71.13 °, γ = 71.09 °
Cr ×1 at 0.0652 0.9709 0.3976
Cr ×1 at 0.4028 0.0512 0.6011
Cr ×1 at 0.9796 0.6107 0.9467
Cr ×1 at 0.5432 0.3866 0.0581
Cr ×1 at 0.6730 0.9864 0.1836
Cr ×1 at 0.8337 0.0218 0.8271
Cr ×1 at 0.3366 0.8255 0.9784
Cr ×1 at 0.1429 0.1872 0.0375
Cr ×1 at 0.6536 0.3252 0.3816
Cr ×1 at 0.3550 0.6671 0.6149
Cr ×1 at 0.0324 0.5945 0.3224
Cr ×1 at 0.9790 0.3705 0.6545
B ×1 at 0.2244 0.2488 0.3325
P ×1 at 0.7896 0.7485 0.6606
P ×1 at 0.5335 0.6721 0.2514
P ×1 at 0.4553 0.3330 0.7522
Volume 183.0 Å³ per formula unit, formation energy −0.288 eV/atom